## Crystal structure (calculated, ±0.03 eV/atom)

### Li3VP2O8
Space group P2_1/c (No. 14), 28 atoms in the conventional cell
Cell: a = 4.821 Å, b = 8.715 Å, c = 7.702 Å, β = 124.58 °
Li ×4 at 0.1761 0.1361 0.1858; neighbours 5 O at 1.97–2.26 Å
Li ×2 at 0.5000 0.5000 0.5000; neighbours 4 O at 1.93–2.00 Å
V ×2 at 0.0000 0.5000 0.0000; neighbours 6 O at 1.98–2.10 Å
P ×4 at 0.6917 0.1824 0.7192; neighbours 4 O at 1.50–1.55 Å
O ×4 at 0.0215 0.8554 0.3082; neighbours 1 P at 1.55 Å, 1 V at 1.99 Å, 1 Li at 2.15 Å
O ×4 at 0.7547 0.0986 0.9089; neighbours 1 P at 1.50 Å, 3 Li at 1.93–2.26 Å
O ×4 at 0.3502 0.1319 0.5186; neighbours 1 P at 1.55 Å, 1 V at 1.98 Å, 1 Li at 2.20 Å
O ×4 at 0.6690 0.3572 0.7437; neighbours 1 P at 1.55 Å, 2 Li at 2.00–2.16 Å, 1 V at 2.10 Å
Volume 133.2 Å³ per formula unit, formation energy -2.640 eV/atom